Crystal structure (calculated, ±3 kJ/mol per atom)

### FeB2O4
Space group C2/c (No. 15), 28 atoms in the conventional cell
Cell: a = 9.444 Å, b = 5.607 Å, c = 4.422 Å, β = 108.52 °
Fe ×4 at 0.0000 0.6564 0.7500
B ×8 at 0.3124 0.3921 0.1239
O ×8 at 0.1461 0.6522 0.4769
O ×8 at 0.3602 0.4136 0.4661
Volume 55.5 Å³ per formula unit, formation energy -1601 kJ/mol